## Relaxed crystal structure (computed, ±3 kJ/mol per atom)

### OsN2Cl6
Space group Fm-3m (No. 225), 36 atoms in the conventional cell
Cell: a = 9.428 Å
Os ×4 at 0.0000 0.5000 0.5000
N ×8 at 0.7500 0.7500 0.2500
Cl ×24 at 0.2405 0.0000 0.0000
Volume 209.5 Å³ per formula unit, formation energy 751 kJ/mol
Same arrangement of atoms: TeN2Br6, WN2Br6, PdN2Cl6, ReN2Cl6


PNCl2
Space group P4_2/n (No. 86), 32 atoms in the conventional cell, origin choice 2
Cell: a = 10.689 Å, c = 5.827 Å
P ×8 at 0.0733 0.2958 0.3127; neighbours 2 N at 1.57 Å, 2 Cl at 1.99 Å
N ×8 at 0.8884 0.8456 0.6657; neighbours 2 P at 1.57 Å
Cl ×8 at 0.4496 0.1432 0.6333; neighbours 1 P at 1.99 Å
Cl ×8 at 0.9012 0.3071 0.1812; neighbours 1 P at 2.00 Å
Volume 83.2 Å³ per formula unit, formation energy -262 kJ/mol
Same arrangement of atoms: PNBr2